## Crystal structures (calculated, machine-learned potential, ±1.2 kcal/mol per atom)

### Ag2Cr3NbS8
Space group Pm (No. 6), 14 atoms in the conventional cell
Cell: a = 5.965 Å, b = 6.888 Å, c = 6.404 Å, β = 90.33 °
Nb ×1 at 0.5290 0.0000 0.5114; neighbours 6 S at 2.37–2.54 Å
Cr ×1 at 0.4925 0.5000 0.4944; neighbours 6 S at 2.37–2.44 Å
Cr ×2 at 0.9920 0.2487 0.4980; neighbours 6 S at 2.38–2.46 Å
Ag ×2 at 0.0234 0.2691 0.9974; neighbours 6 S at 2.61–2.80 Å
S ×2 at 0.3257 0.2495 0.2919; neighbours 2 Cr at 2.37–2.39 Å, 1 Nb at 2.53 Å, 1 Ag at 2.61 Å
S ×1 at 0.8227 0.5000 0.2902; neighbours 3 Cr at 2.37–2.40 Å, 2 Ag at 2.74 Å
S ×1 at 0.8287 0.0000 0.2699; neighbours 1 Nb at 2.37 Å, 2 Cr at 2.45 Å, 2 Ag at 2.80 Å
S ×1 at 0.1611 0.5000 0.6989; neighbours 3 Cr at 2.38 Å, 2 Ag at 2.62 Å
S ×1 at 0.1622 0.0000 0.7117; neighbours 2 Cr at 2.41 Å, 1 Nb at 2.54 Å, 2 Ag at 2.74 Å
S ×2 at 0.6608 0.7423 0.7246; neighbours 1 Nb at 2.37 Å, 2 Cr at 2.44–2.46 Å, 1 Ag at 2.77 Å
Volume 263.1 Å³ per formula unit, formation energy -244 kcal/mol

### Ca5Ga3
Space group I4/mcm (No. 140), 32 atoms in the conventional cell
Cell: a = 7.944 Å, c = 14.817 Å
Ca ×4 at 0.0000 0.0000 0.0000; neighbours 6 Ga at 3.21–3.70 Å, 8 Ca at 3.62 Å
Ca ×16 at 0.1771 0.6771 0.3560; neighbours 5 Ga at 3.17–3.32 Å, 11 Ca at 3.54–4.27 Å
Ga ×4 at 0.5000 0.5000 0.2500; neighbours 10 Ca at 3.32–3.70 Å
Ga ×8 at 0.8892 0.3892 0.0000; neighbours 1 Ga at 2.49 Å, 8 Ca at 3.17–3.21 Å
Volume 233.8 Å³ per formula unit, formation energy -69 kcal/mol

### LuAg2Al
Space group Fm-3m (No. 225), 16 atoms in the conventional cell
Cell: a = 6.668 Å
Lu ×4 at 0.0000 0.0000 0.5000; neighbours 8 Ag at 2.89 Å, 6 Al at 3.33 Å
Al ×4 at 0.0000 0.5000 0.5000; neighbours 8 Ag at 2.89 Å, 6 Lu at 3.33 Å
Ag ×8 at 0.7500 0.7500 0.2500; neighbours 4 Lu at 2.89 Å, 4 Al at 2.89 Å, 6 Ag at 3.33 Å
Volume 74.1 Å³ per formula unit, formation energy -28 kcal/mol

### V6Cu5Te12
Space group P-1 (No. 2), 46 atoms in the conventional cell
Cell: a = 7.573 Å, b = 9.725 Å, c = 14.633 Å, α = 95.46 °, β = 103.11 °, γ = 100.31 °
V ×2 at 0.7404 0.3930 0.5584; neighbours 4 Cu at 2.72–3.01 Å, 2 V at 2.75–3.70 Å, 6 Te at 2.80–3.23 Å
V ×2 at 0.1067 0.0896 0.3645; neighbours 7 Te at 2.76–3.02 Å, 2 Cu at 2.92–3.38 Å
V ×2 at 0.3083 0.6214 0.2622; neighbours 4 Te at 2.52–2.72 Å, 4 Cu at 2.66–3.52 Å, 2 V at 2.75–3.25 Å
V ×2 at 0.9425 0.6375 0.1006; neighbours 6 Te at 2.70–2.85 Å, 2 Cu at 3.11–3.41 Å, 2 V at 3.25–3.49 Å
V ×2 at 0.6369 0.2955 0.2982; neighbours 6 Te at 2.76–2.84 Å, 2 Cu at 3.00–3.28 Å, 1 V at 3.70 Å
V ×2 at 0.0447 0.0048 0.9136; neighbours 5 Te at 2.60–2.73 Å, 2 V at 2.77–3.49 Å, 1 Cu at 3.02 Å
Cu ×2 at 0.8931 0.6978 0.4029; neighbours 4 Te at 2.52–2.62 Å, 1 Cu at 2.66 Å, 1 V at 3.01 Å
Cu ×2 at 0.2372 0.3674 0.3157; neighbours 3 Te at 2.54–2.68 Å, 2 Cu at 2.58–2.67 Å, 4 V at 2.66–3.28 Å
Cu ×2 at 0.4156 0.8758 0.3852; neighbours 5 Te at 2.65–2.92 Å, 3 V at 2.79–3.38 Å
Cu ×2 at 0.9727 0.5041 0.2870; neighbours 3 Te at 2.53–2.69 Å, 3 Cu at 2.58–2.73 Å, 4 V at 2.71–3.11 Å
Cu ×2 at 0.0048 0.6921 0.8539; neighbours 5 Te at 2.62–2.79 Å, 2 Cu at 2.67–2.73 Å, 3 V at 3.02–3.52 Å
Te ×2 at 0.5029 0.8421 0.5671; neighbours 2 Cu at 2.66–2.69 Å, 3 V at 2.78–2.86 Å
Te ×2 at 0.8203 0.9453 0.4395; neighbours 2 Cu at 2.60–2.92 Å, 2 Te at 2.85–3.31 Å, 2 V at 2.86 Å
Te ×2 at 0.9936 0.3440 0.4237; neighbours 3 Cu at 2.58–2.68 Å, 4 V at 2.83–3.11 Å
Te ×2 at 0.5701 0.5351 0.3910; neighbours 2 Cu at 2.62–2.67 Å, 4 V at 2.72–3.07 Å
Te ×2 at 0.2669 0.1553 0.2086; neighbours 2 Cu at 2.54–2.79 Å, 3 V at 2.73–2.89 Å
Te ×2 at 0.0676 0.7843 0.2852; neighbours 3 Cu at 2.52–2.69 Å, 4 V at 2.67–3.23 Å
Te ×2 at 0.8015 0.0976 0.2212; neighbours 3 V at 2.70–2.76 Å, 1 Cu at 2.76 Å, 1 Te at 3.08 Å
Te ×2 at 0.5350 0.8222 0.2287; neighbours 1 V at 2.52 Å, 1 Cu at 2.69 Å, 3 Te at 3.08–3.31 Å
Te ×2 at 0.6739 0.7831 0.0479; neighbours 2 V at 2.60–2.70 Å, 1 Te at 3.08 Å
Te ×2 at 0.2196 0.4960 0.0864; neighbours 1 Cu at 2.62 Å, 3 V at 2.62–2.81 Å
Te ×2 at 0.1764 0.8408 0.0297; neighbours 3 V at 2.60–2.85 Å, 1 Cu at 2.74 Å
Te ×2 at 0.6965 0.4276 0.1454; neighbours 2 Cu at 2.53–2.72 Å, 2 V at 2.74–2.77 Å
Volume 511.1 Å³ per formula unit, formation energy -70 kcal/mol

### Na6CaZr3Si2P4O24
Space group P1 (No. 1), 40 atoms in the conventional cell
Cell: a = 9.010 Å, b = 9.037 Å, c = 9.048 Å, α = 60.33 °, β = 60.35 °, γ = 61.05 °
Na ×1 at 0.4758 0.9991 0.5342; neighbours 6 O at 2.38–2.98 Å
Na ×1 at 0.9967 0.4913 0.0128; neighbours 6 O at 2.35–2.58 Å
Na ×1 at 0.5703 0.8076 0.2487; neighbours 6 O at 2.33–2.84 Å
Na ×1 at 0.3833 0.2551 0.7514; neighbours 7 O at 2.33–2.75 Å
Na ×1 at 0.1274 0.2291 0.3780; neighbours 7 O at 2.28–2.92 Å
Na ×1 at 0.9050 0.7575 0.5841; neighbours 8 O at 2.39–2.96 Å
Ca ×1 at 0.1388 0.0586 0.1470; neighbours 6 O at 2.23–2.44 Å
Zr ×1 at 0.6426 0.5493 0.6581; neighbours 6 O at 1.95–2.17 Å
Zr ×1 at 0.8595 0.9417 0.8432; neighbours 6 O at 2.02–2.16 Å
Zr ×1 at 0.3590 0.4457 0.3415; neighbours 6 O at 2.00–2.19 Å
Si ×1 at 0.2509 0.7529 0.5490; neighbours 4 O at 1.59–1.66 Å
Si ×1 at 0.7433 0.2388 0.4634; neighbours 4 O at 1.58–1.65 Å
P ×1 at 0.9612 0.7215 0.2511; neighbours 4 O at 1.50–1.55 Å
P ×1 at 0.0411 0.2737 0.7343; neighbours 4 O at 1.50–1.55 Å
P ×1 at 0.5452 0.7702 0.9393; neighbours 4 O at 1.50–1.55 Å
P ×1 at 0.4677 0.2444 0.0525; neighbours 4 O at 1.52–1.54 Å
O ×1 at 0.4175 0.7201 0.5988; neighbours 1 Si at 1.63 Å, 1 Zr at 2.00 Å, 2 Na at 2.55–2.61 Å
O ×1 at 0.7128 0.7559 0.9609; neighbours 1 P at 1.55 Å, 1 Zr at 2.16 Å, 3 Na at 2.44–2.96 Å
O ×1 at 0.5677 0.2617 0.4334; neighbours 1 Si at 1.64 Å, 1 Zr at 2.04 Å, 2 Na at 2.48–2.50 Å
O ×1 at 0.2979 0.2687 0.0345; neighbours 1 P at 1.52 Å, 3 Na at 2.33–2.62 Å, 1 Ca at 2.44 Å
O ×1 at 0.1140 0.5419 0.2865; neighbours 1 P at 1.55 Å, 1 Zr at 2.16 Å, 1 Na at 2.48 Å
O ×1 at 0.9947 0.8630 0.2619; neighbours 1 P at 1.50 Å, 1 Ca at 2.23 Å, 1 Na at 2.39 Å
O ×1 at 0.9030 0.4529 0.6718; neighbours 1 P at 1.53 Å, 1 Zr at 2.12 Å, 1 Na at 2.47 Å
O ×1 at 0.9800 0.1208 0.7720; neighbours 1 P at 1.55 Å, 1 Zr at 2.05 Å, 1 Na at 2.92 Å
O ×1 at 0.6073 0.7393 0.7622; neighbours 1 P at 1.54 Å, 1 Zr at 2.17 Å, 2 Na at 2.39–2.47 Å
O ×1 at 0.0686 0.7588 0.7254; neighbours 1 Si at 1.63 Å, 1 Zr at 2.04 Å, 2 Na at 2.39–2.58 Å
O ×1 at 0.4285 0.2345 0.2426; neighbours 1 P at 1.54 Å, 1 Zr at 2.19 Å, 2 Na at 2.38–2.52 Å
O ×1 at 0.9129 0.2661 0.2869; neighbours 1 Si at 1.58 Å, 2 Na at 2.28–2.35 Å, 1 Ca at 2.32 Å
O ×1 at 0.4738 0.6197 0.1076; neighbours 1 P at 1.55 Å, 1 Zr at 2.03 Å
O ×1 at 0.2439 0.9313 0.3774; neighbours 1 Si at 1.59 Å, 1 Ca at 2.26 Å, 2 Na at 2.37–2.44 Å
O ×1 at 0.5372 0.4038 0.9163; neighbours 1 P at 1.53 Å, 1 Zr at 2.02 Å
O ×1 at 0.7860 0.0451 0.6248; neighbours 1 Si at 1.65 Å, 1 Zr at 2.02 Å, 1 Na at 2.43 Å
O ×1 at 0.4035 0.9506 0.9336; neighbours 1 P at 1.50 Å, 1 Ca at 2.33 Å, 1 Na at 2.38 Å
O ×1 at 0.2843 0.5838 0.4982; neighbours 1 Si at 1.66 Å, 1 Zr at 2.00 Å, 2 Na at 2.75–2.85 Å
O ×1 at 0.6183 0.0720 0.0175; neighbours 1 P at 1.54 Å, 1 Zr at 2.14 Å, 1 Na at 2.33 Å
O ×1 at 0.6702 0.3814 0.5640; neighbours 1 Si at 1.63 Å, 1 Zr at 1.95 Å, 1 Na at 2.73 Å
O ×1 at 0.7756 0.7058 0.3966; neighbours 1 P at 1.55 Å, 1 Zr at 2.13 Å, 3 Na at 2.37–2.98 Å
O ×1 at 0.9442 0.7660 0.0719; neighbours 1 P at 1.53 Å, 1 Zr at 2.13 Å, 2 Na at 2.57–2.84 Å
O ×1 at 0.2220 0.2577 0.5758; neighbours 1 P at 1.55 Å, 1 Zr at 2.19 Å, 3 Na at 2.38–2.62 Å
O ×1 at 0.0683 0.2628 0.8908; neighbours 1 P at 1.50 Å, 1 Ca at 2.30 Å, 2 Na at 2.45–2.48 Å
Volume 527.6 Å³ per formula unit, formation energy -2749 kcal/mol

### TaS3
Space group P2_1/m (No. 11), 8 atoms in the conventional cell
Cell: a = 6.010 Å, b = 4.723 Å, c = 6.022 Å, β = 114.93 °
Ta ×2 at 0.7046 0.7500 0.4678; neighbours 7 S at 2.43–2.61 Å
S ×4 at 0.6800 0.0060 0.8100; neighbours 2 S at 2.31–2.42 Å, 2 Ta at 2.45–2.49 Å
S ×2 at 0.8532 0.2500 0.4036; neighbours 3 Ta at 2.43–2.61 Å
Volume 77.5 Å³ per formula unit, formation energy -61 kcal/mol

### Sr2CoC2O2
Space group Cm (No. 8), 14 atoms in the conventional cell
Cell: a = 5.599 Å, b = 5.583 Å, c = 6.799 Å, β = 97.18 °
Sr ×2 at 0.9690 0.5000 0.2541; neighbours 4 O at 2.55–2.58 Å, 5 C at 2.91–2.98 Å
Sr ×2 at 0.0368 0.5000 0.7287; neighbours 4 O at 2.52 Å, 5 C at 3.06–3.32 Å
Co ×2 at 0.4934 0.5000 0.4506; neighbours 4 O at 2.00 Å, 1 C at 2.25 Å
C ×2 at 0.4547 0.5000 0.1167; neighbours 1 C at 1.26 Å, 1 Co at 2.25 Å, 5 Sr at 2.91–3.30 Å
C ×2 at 0.5454 0.5000 0.9555; neighbours 1 C at 1.26 Å, 5 Sr at 2.92–3.32 Å
O ×4 at 0.7505 0.7491 0.4972; neighbours 2 Co at 2.00 Å, 4 Sr at 2.52–2.58 Å
Volume 105.4 Å³ per formula unit, formation energy -208 kcal/mol

### MgV2N6S4Cl4
Space group P1 (No. 1), 17 atoms in the conventional cell
Cell: a = 5.646 Å, b = 6.935 Å, c = 7.896 Å, α = 89.99 °, β = 77.67 °, γ = 85.37 °
Mg ×1 at 0.7094 0.5937 0.9857; neighbours 2 N at 2.10–2.12 Å, 3 Cl at 2.39–2.51 Å
V ×1 at 0.7549 0.1368 0.9999; neighbours 3 N at 1.91–2.19 Å, 3 Cl at 2.37–2.50 Å
V ×1 at 0.1953 0.8953 0.0104; neighbours 3 N at 1.77–2.01 Å, 3 Cl at 2.41–2.58 Å
S ×1 at 0.7724 0.3537 0.6458; neighbours 2 N at 1.55 Å
S ×1 at 0.8091 0.8658 0.3563; neighbours 2 N at 1.61 Å
S ×1 at 0.2711 0.6368 0.3235; neighbours 2 N at 1.54–1.56 Å
S ×1 at 0.2070 0.1083 0.6534; neighbours 2 N at 1.60 Å
N ×1 at 0.0146 0.7241 0.4206; neighbours 2 S at 1.56–1.62 Å
N ×1 at 0.1020 0.0677 0.8540; neighbours 1 S at 1.60 Å, 2 V at 1.85–2.07 Å
N ×1 at 0.0223 0.2402 0.5650; neighbours 2 S at 1.57–1.60 Å
N ×1 at 0.6888 0.3366 0.8455; neighbours 1 S at 1.55 Å, 1 V at 1.91 Å, 1 Mg at 2.12 Å
N ×1 at 0.3694 0.6983 0.1363; neighbours 1 S at 1.54 Å, 1 V at 2.01 Å, 1 Mg at 2.10 Å
N ×1 at 0.9079 0.9184 0.1563; neighbours 1 S at 1.61 Å, 2 V at 1.77–2.19 Å
Cl ×1 at 0.3618 0.1243 0.1793; neighbours 2 V at 2.37–2.44 Å
Cl ×1 at 0.1336 0.6240 0.8390; neighbours 1 V at 2.41 Å, 1 Mg at 2.45 Å
Cl ×1 at 0.6258 0.8886 0.8165; neighbours 2 V at 2.50–2.58 Å, 1 Mg at 2.51 Å
Cl ×1 at 0.8253 0.3790 0.1968; neighbours 1 Mg at 2.39 Å, 1 V at 2.40 Å
Volume 301.0 Å³ per formula unit, formation energy -170 kcal/mol